Pt3Sb polymorphs (calculated, ±3 kJ/mol)

1) Fm-3m, 65.5 Å³ per formula unit, relative energy 30.0 kJ/mol; a = 6.398 Å
   Sb (0.500, 0.000, 0.500): 14 Pt at 2.77–3.20 Å
   Pt (0.750, 0.750, 0.250): 10 Pt at 2.77–3.20 Å, 4 Sb at 2.77 Å
   Pt (0.000, 0.000, 0.500): 8 Pt at 2.77 Å, 6 Sb at 3.20 Å

2) I4/mmm, 65.0 Å³ per formula unit, relative energy 24.8 kJ/mol; a = 4.006 Å, c = 8.098 Å
   Sb (0.500, 0.500, 0.500): 12 Pt at 2.83–2.85 Å
   Pt (0.000, 0.500, 0.250): 8 Pt at 2.83–2.85 Å, 4 Sb at 2.85 Å
   Pt (0.500, 0.500, 0.000): 4 Sb at 2.83 Å, 8 Pt at 2.85 Å

3) I4/mmm, 65.2 Å³ per formula unit, relative energy 0.0 kJ/mol; a = 3.939 Å, c = 16.800 Å
   Sb (0.000, 0.000, 0.866): 12 Pt at 2.77–3.00 Å
   Pt (0.500, 0.000, 0.000): 8 Pt at 2.77–2.79 Å, 4 Sb at 3.00 Å
   Pt (0.500, 0.000, 0.750): 4 Sb at 2.77 Å, 8 Pt at 2.79–2.99 Å
   Pt (0.000, 0.000, 0.616): 8 Pt at 2.77–2.99 Å, 4 Sb at 2.80 Å

4) P-1, 66.2 Å³ per formula unit, relative energy 12.4 kJ/mol; a = 4.970 Å, b = 5.542 Å, c = 5.604 Å, α = 62.9 °, β = 84.9 °, γ = 74.7 °
   Sb (0.252, 0.682, 0.651): 11 Pt at 2.58–3.23 Å
   Pt (0.746, 0.281, 0.826): 3 Sb at 2.58–3.03 Å, 9 Pt at 2.74–3.33 Å
   Pt (0.776, 0.752, 0.894): 4 Sb at 2.61–3.23 Å, 8 Pt at 2.74–2.91 Å
   Pt (0.714, 0.851, 0.355): 4 Sb at 2.62–2.97 Å, 8 Pt at 2.77–3.14 Å

Pt3Si polymorphs (±7 meV/atom)

a) C2/m, 57.9 Å³ per formula unit, energy above the lowest 0 meV/atom; a = 7.694 Å, b = 7.757 Å, c = 5.373 Å, β = 133.7 °
   Si (0.218, 0.500, 0.933): 9 Pt at 2.34–3.05 Å
   Pt (0.000, 0.272, 0.500): 4 Si at 2.44–3.05 Å, 8 Pt at 2.76–2.83 Å
   Pt (0.000, 0.185, 0.000): 2 Si at 2.41 Å, 9 Pt at 2.77–2.86 Å
   Pt (0.214, 0.500, 0.365): 3 Si at 2.34–3.04 Å, 9 Pt at 2.76–2.89 Å

b) Pnma, 57.8 Å³ per formula unit, energy above the lowest 5 meV/atom; a = 5.561 Å, b = 7.606 Å, c = 5.466 Å
   Si (0.076, 0.250, 0.008): 8 Pt at 2.37–2.61 Å
   Pt (0.191, 0.546, 0.808): 3 Si at 2.37–2.61 Å, 10 Pt at 2.78–3.11 Å
   Pt (0.993, 0.250, 0.581): 2 Si at 2.37 Å, 10 Pt at 2.78–3.34 Å

c) P4/mbm, 57.5 Å³ per formula unit, energy above the lowest 44 meV/atom; a = 5.405 Å, c = 3.933 Å
   Si (0.000, 0.500, 0.500): 8 Pt at 2.41–2.70 Å
   Pt (0.817, 0.317, 0.000): 2 Si at 2.41 Å, 9 Pt at 2.79 Å
   Pt (0.500, 0.500, 0.500): 4 Si at 2.70 Å, 8 Pt at 2.79 Å